Lowest-energy products of mixtures of solids, 0 K (computed, from a machine-learned potential)

OsBr4 + GdBr3: no products of lower energy found

4 FeSe + 2 GeSe ⟶ Ge + FeGe + 3 FeSe2
Formation energies (eV): FeSe -0.588; GeSe -0.485; Ge 0.000; FeGe -0.131; FeSe2 -1.280.
ΔE = 1×(0.000) + 1×(-0.131) + 3×(-1.280) − 4×(-0.588) − 2×(-0.485) ≈ -0.65 ± 0.5 eV

MoF6 + 2 Eu ⟶ Mo + 2 EuF3
Formation energies (eV): MoF6 -16.839; Eu 0.000; Mo 0.000; EuF3 -16.673.
ΔE = 1×(0.000) + 2×(-16.673) − 1×(-16.839) − 2×(0.000) ≈ -16.51 ± 0.18 eV

Al2S3 + B2S3: no products of lower energy found

As2S3 + 2 Dy ⟶ 2 As + Dy2S3
Formation energies (eV): As2S3 -0.91; Dy 0.00; As 0.00; Dy2S3 -11.98.
ΔE = 2×(0.00) + 1×(-11.98) − 1×(-0.91) − 2×(0.00) = -11.07 ± 0.2 eV

2 GeO2 + 5 K ⟶ KGe + K4GeO4
Formation energies (eV): GeO2 -6.01; K 0.00; KGe -0.44; K4GeO4 -17.26.
ΔE = 1×(-0.44) + 1×(-17.26) − 2×(-6.01) − 5×(0.00) = -5.68 ± 0.2 eV

* * *

KI + LuI3: no products of lower energy found
PbS + TiS2: no products of lower energy found

* * *

K2Te + Ni: no products of lower energy found
TiF4 + 4 Li = Ti + 4 LiF   -8.36 ± 0.18 eV
BaF2 + PbF2: no products of lower energy found
Be3N2 + GdN: no products of lower energy found
ZrF4 + SiF4: no products of lower energy found
NaF + PuF4: no products of lower energy found

* * *

Dy2Te3 + Tb -> 2 DyTe + TbTe   -1.15 ± 0.2 eV
3 HgO + 2 Ga -> 3 Hg + Ga2O3   -8.60 ± 0.16 eV